Crystal structures (computed, machine-learned potential, ±0.03 eV per atom)

V5BO9
Space group Cmc2_1 (No. 36), 60 atoms in the conventional cell
Cell: a = 6.005 Å, b = 15.571 Å, c = 8.221 Å
V ×8 at 0.7493 0.8870 0.4961; neighbours 6 O at 1.94–2.05 Å
V ×4 at 0.0000 0.8028 0.8293; neighbours 4 O at 1.83–1.92 Å
V ×4 at 0.0000 0.7561 0.1731; neighbours 5 O at 1.87–2.15 Å
V ×4 at 0.0000 0.9419 0.1992; neighbours 5 O at 1.87–2.14 Å
B ×4 at 0.0000 0.5126 0.7276; neighbours 3 O at 1.35–1.39 Å
O ×8 at 0.6992 0.9557 0.2904; neighbours 1 B at 1.39 Å, 2 V at 1.97–2.02 Å
O ×8 at 0.7600 0.8093 0.6918; neighbours 3 V at 1.83–2.01 Å
O ×4 at 0.0000 0.6938 0.9392; neighbours 4 V at 1.92–2.15 Å
O ×4 at 0.0000 0.5444 0.1045; neighbours 1 B at 1.35 Å, 2 V at 2.04 Å
O ×4 at 0.0000 0.8341 0.3602; neighbours 4 V at 1.96–2.14 Å
O ×4 at 0.0000 0.9534 0.5742; neighbours 3 V at 1.93 Å
O ×4 at 0.0000 0.8572 0.0383; neighbours 3 V at 1.87–1.93 Å
Volume 192.2 Å³ per formula unit, formation energy -37.25 eV per formula unit

---

VBO3
Space group R-3c (No. 167), 30 atoms in the conventional cell
Cell: a = 4.606 Å, c = 14.460 Å
V ×6 at 0.3333 0.6667 0.1667; neighbours 6 O at 2.02 Å
B ×6 at 0.6667 0.3333 0.0833; neighbours 3 O at 1.38 Å
O ×18 at 0.3679 0.3333 0.0833; neighbours 1 B at 1.38 Å, 2 V at 2.02 Å
Volume 44.3 Å³ per formula unit, formation energy -13.39 eV per formula unit